Relaxed crystal structures (computed, ±0.05 eV per atom)

### CsZnCoF6
Space group Imma (No. 74), 36 atoms in the conventional cell
Cell: a = 7.241 Å, b = 7.351 Å, c = 10.321 Å
Cs ×4 at 0.0000 0.7500 0.6207
Zn ×4 at 0.7500 0.7500 0.2500
Co ×4 at 0.0000 0.0000 0.0000
F ×4 at 0.5000 0.7500 0.5620
F ×4 at 0.0000 0.2500 0.6762
F ×16 at 0.3121 0.9520 0.3778
Volume 137.3 Å³ per formula unit, formation energy -22.94 eV per formula unit

### CsCoH24S2O20
Space group Pa-3 (No. 205), 192 atoms in the conventional cell
Cell: a = 12.192 Å
Cs ×4 at 0.5000 0.5000 0.0000
Co ×4 at 0.5000 0.5000 0.5000
H ×24 at 0.5027 0.7144 0.7749
H ×24 at 0.5218 0.5603 0.6995
H ×24 at 0.5275 0.0704 0.1888
H ×24 at 0.6237 0.6807 0.7860
S ×8 at 0.6803 0.1803 0.3197
O ×24 at 0.4970 0.4963 0.6544
O ×24 at 0.5497 0.6510 0.7890
O ×24 at 0.5702 0.3292 0.7708
O ×8 at 0.7498 0.7498 0.7498
Volume 453.0 Å³ per formula unit, formation energy -60.92 eV per formula unit
Same arrangement of atoms: CsAlH24Se2O20, RbCrH24S2O20

### CsCoHoSe3
Space group Cmcm (No. 63), 24 atoms in the conventional cell
Cell: a = 4.119 Å, b = 15.679 Å, c = 10.796 Å
Cs ×4 at 0.5000 0.2407 0.7500
Ho ×4 at 0.0000 0.0000 0.5000
Co ×4 at 0.5000 0.0366 0.2500
Se ×4 at 0.0000 0.0541 0.7500
Se ×8 at 0.0000 0.3823 0.9404
Volume 174.3 Å³ per formula unit, formation energy -8.80 eV per formula unit

### Cs3CoI5
Space group Pnma (No. 62), 36 atoms in the conventional cell
Cell: a = 9.779 Å, b = 11.510 Å, c = 14.433 Å
Cs ×4 at 0.5840 0.7500 0.0467
Cs ×8 at 0.0821 0.5135 0.1724
Co ×4 at 0.1871 0.7500 0.8937
I ×4 at 0.5358 0.2500 0.4911
I ×8 at 0.6911 0.4424 0.0639
I ×4 at 0.8294 0.7500 0.2624
I ×4 at 0.6367 0.7500 0.7826
Volume 406.1 Å³ per formula unit, formation energy -12.07 eV per formula unit

### Cs2CoI4
Space group Pnma (No. 62), 28 atoms in the conventional cell
Cell: a = 10.732 Å, b = 8.138 Å, c = 14.137 Å
Cs ×4 at 0.5262 0.2500 0.3362
Cs ×4 at 0.8677 0.2500 0.5988
Co ×4 at 0.2637 0.2500 0.5770
I ×4 at 0.5031 0.2500 0.6057
I ×4 at 0.1880 0.2500 0.4031
I ×8 at 0.1675 0.9916 0.6530
Volume 308.7 Å³ per formula unit, formation energy -8.40 eV per formula unit

### Cs3CoNI4O3
Space group Pnma (No. 62), 48 atoms in the conventional cell
Cell: a = 9.905 Å, b = 11.467 Å, c = 14.008 Å
Cs ×4 at 0.5717 0.2500 0.5510
Cs ×8 at 0.9004 0.9901 0.3191
Co ×4 at 0.1732 0.2500 0.4027
I ×8 at 0.2984 0.0580 0.4433
I ×4 at 0.9547 0.2500 0.5059
I ×4 at 0.1239 0.2500 0.2206
N ×4 at 0.6781 0.7500 0.2734
O ×4 at 0.7979 0.7500 0.2444
O ×8 at 0.6193 0.6553 0.2887
Volume 397.7 Å³ per formula unit, formation energy -13.94 eV per formula unit

### CsK2CoO2
Space group I4/mmm (No. 139), 12 atoms in the conventional cell
Cell: a = 5.240 Å, c = 9.718 Å
Cs ×2 at 0.5000 0.5000 0.5000
K ×4 at 0.0000 0.5000 0.2500
Co ×2 at 0.5000 0.5000 0.0000
O ×4 at 0.0000 0.0000 0.3196
Volume 133.4 Å³ per formula unit, formation energy -7.59 eV per formula unit

### Cs2CoN4O12
Space group P-1 (No. 2), 76 atoms in the conventional cell
Cell: a = 7.775 Å, b = 12.373 Å, c = 13.281 Å, α = 101.64 °, β = 93.03 °, γ = 106.98 °
Cs ×2 at 0.2908 0.5133 0.6265
Cs ×2 at 0.0648 0.3656 0.9036
Cs ×2 at 0.7117 0.8778 0.9255
Cs ×2 at 0.8274 0.1260 0.5852
Co ×2 at 0.1139 0.8341 0.7214
Co ×2 at 0.5265 0.3077 0.7582
N ×2 at 0.8009 0.7163 0.6189
N ×2 at 0.1102 0.6884 0.8633
N ×2 at 0.4560 0.9001 0.7007
N ×2 at 0.0546 0.0275 0.7811
N ×2 at 0.3075 0.1746 0.6009
N ×2 at 0.8042 0.4281 0.6471
N ×2 at 0.5838 0.5079 0.8861
N ×2 at 0.5748 0.1828 0.8798
O ×2 at 0.8137 0.7534 0.7156
O ×2 at 0.9492 0.7365 0.5797
O ×2 at 0.6558 0.6642 0.5659
O ×2 at 0.1569 0.6983 0.7735
O ×2 at 0.0229 0.7493 0.9066
O ×2 at 0.1562 0.6177 0.9035
O ×2 at 0.4042 0.9225 0.7889
O ×2 at 0.3302 0.8455 0.6267
O ×2 at 0.6155 0.9279 0.6873
O ×2 at 0.0742 0.9919 0.6877
O ×2 at 0.0767 0.9642 0.8422
O ×2 at 0.0139 0.1155 0.8113
O ×2 at 0.4575 0.1594 0.6230
O ×2 at 0.2710 0.2542 0.6650
O ×2 at 0.2035 0.1172 0.5246
O ×2 at 0.6365 0.4094 0.6571
O ×2 at 0.8929 0.3809 0.6947
O ×2 at 0.8740 0.4916 0.5904
O ×2 at 0.7088 0.4623 0.8840
O ×2 at 0.4373 0.4479 0.8279
O ×2 at 0.5987 0.6033 0.9403
O ×2 at 0.4278 0.2072 0.8735
O ×2 at 0.6823 0.2166 0.8152
O ×2 at 0.6128 0.1325 0.9432
Volume 297.0 Å³ per formula unit, formation energy -15.41 eV per formula unit